Crystal structures (calculated, machine-learned potential, ±0.05 eV per atom)

Sc57Ir13
Space group Pm-3 (No. 200), 140 atoms in the conventional cell
Cell: a = 14.338 Å
Sc ×6 at 0.0000 0.3748 0.0000; neighbours 2 Ir at 2.95 Å, 13 Sc at 3.22–3.63 Å
Sc ×6 at 0.0000 0.2202 0.5000; neighbours 2 Ir at 2.63 Å, 10 Sc at 3.03–3.63 Å
Sc ×6 at 0.5000 0.8605 0.5000; neighbours 2 Ir at 2.91 Å, 11 Sc at 3.10–4.00 Å
Sc ×12 at 0.6262 0.0000 0.3896; neighbours 3 Ir at 2.60–3.26 Å, 11 Sc at 3.03–3.62 Å
Sc ×12 at 0.8927 0.0000 0.1778; neighbours 2 Ir at 2.61–2.98 Å, 10 Sc at 3.08–3.22 Å
Sc ×12 at 0.1025 0.5000 0.8193; neighbours 3 Ir at 2.82 Å, 10 Sc at 2.94–3.51 Å
Sc ×12 at 0.3905 0.5000 0.6743; neighbours 2 Ir at 2.64–2.95 Å, 10 Sc at 3.06–3.14 Å
Sc ×24 at 0.7018 0.1124 0.1891; neighbours 3 Ir at 2.97–3.38 Å, 11 Sc at 3.13–3.47 Å
Sc ×24 at 0.2080 0.6160 0.6779; neighbours 3 Ir at 2.89–3.52 Å, 10 Sc at 3.03–3.33 Å
Ir ×1 at 0.0000 0.0000 0.0000; neighbours 12 Sc at 2.98 Å
Ir ×1 at 0.5000 0.5000 0.5000; neighbours 12 Sc at 2.95 Å
Ir ×12 at 0.7988 0.0000 0.3334; neighbours 11 Sc at 2.60–3.52 Å
Ir ×12 at 0.2988 0.5000 0.8340; neighbours 12 Sc at 2.63–3.38 Å
Volume 1473.9 Å³ per formula unit, formation energy -31.60 eV per formula unit
Same arrangement of atoms: Sc57Rh13

Sc4Ir
Space group I4/m (No. 87), 10 atoms in the conventional cell
Cell: a = 8.004 Å, c = 3.316 Å
Sc ×8 at 0.7648 0.4186 0.0000; neighbours 3 Ir at 2.77–3.84 Å, 11 Sc at 3.14–3.98 Å
Ir ×2 at 0.5000 0.5000 0.5000; neighbours 12 Sc at 2.77–3.84 Å, 2 Ir at 3.32 Å
Volume 106.2 Å³ per formula unit, formation energy -2.08 eV per formula unit
Same arrangement of atoms: Zr4Fe

Crystal structure (±0.05 eV/atom)

Sc11Ir4
Space group Fm-3m (No. 225), 120 atoms in the conventional cell
Cell: a = 13.311 Å
Sc ×32 at 0.3430 0.8430 0.3430
Sc ×24 at 0.5000 0.6995 0.0000
Sc ×32 at 0.3827 0.8827 0.8827
Ir ×24 at 0.2500 0.7500 0.0000
Ir ×4 at 0.5000 0.5000 0.5000
Ir ×4 at 0.5000 0.5000 0.0000
Volume 294.8 Å³ per formula unit, formation energy -0.656 eV/atom